# Relaxed crystal structure (calculated, machine-learned potential, ±5 kJ/mol per atom)

EuAl2Ga2
Space group I4/mmm (No. 139), 10 atoms in the conventional cell
Cell: a = 4.289 Å, c = 10.936 Å
Eu ×2 at 0.5000 0.5000 0.5000; neighbours 8 Ga at 3.28 Å, 8 Al at 3.47 Å, 4 Eu at 4.29 Å
Al ×4 at 0.5000 0.0000 0.7500; neighbours 4 Ga at 2.61 Å, 4 Eu at 3.47 Å
Ga ×4 at 0.0000 0.0000 0.6137; neighbours 1 Ga at 2.49 Å, 4 Al at 2.61 Å, 4 Eu at 3.28 Å
Volume 100.6 Å³ per formula unit, formation energy -225 kJ/mol